## Relaxed crystal structures (calculated, ±5 kJ/mol per atom)

### RhH9C5NO5
Space group P-1 (No. 2), 42 atoms in the conventional cell
Cell: a = 6.447 Å, b = 7.127 Å, c = 9.673 Å, α = 97.17 °, β = 98.21 °, γ = 112.23 °
H ×2 at 0.5399 0.6417 0.1433; neighbours 1 C at 1.09 Å
H ×2 at 0.2187 0.5955 0.9390; neighbours 1 C at 1.09 Å
H ×2 at 0.3975 0.8798 0.7328; neighbours 1 C at 1.09 Å
H ×2 at 0.5673 0.7492 0.4081; neighbours 1 C at 1.09 Å
H ×2 at 0.3141 0.5182 0.3717; neighbours 1 C at 1.09 Å
H ×2 at 0.3093 0.7357 0.3023; neighbours 1 C at 1.09 Å
H ×2 at 0.0677 0.8251 0.6074; neighbours 1 C at 1.09 Å
H ×2 at 0.0907 0.8850 0.4351; neighbours 1 C at 1.09 Å
H ×2 at 0.9618 0.6248 0.4540; neighbours 1 C at 1.09 Å
Rh ×2 at 0.8814 0.9367 0.8833; neighbours 5 O at 2.03–2.26 Å, 1 Rh at 2.39 Å
C ×2 at 0.6765 0.7494 0.1017; neighbours 1 H at 1.09 Å, 2 O at 1.26 Å
C ×2 at 0.1548 0.7163 0.9565; neighbours 1 H at 1.09 Å, 2 O at 1.26 Å
C ×2 at 0.4615 0.8230 0.6449; neighbours 1 H at 1.09 Å, 1 O at 1.25 Å, 1 N at 1.32 Å
C ×2 at 0.3814 0.6866 0.3926; neighbours 3 H at 1.09 Å, 1 N at 1.46 Å
C ×2 at 0.0965 0.7760 0.5035; neighbours 3 H at 1.09 Å, 1 N at 1.46 Å
N ×2 at 0.3187 0.7636 0.5196; neighbours 3 C at 1.32–1.46 Å
O ×2 at 0.6362 0.7414 0.9690; neighbours 1 C at 1.26 Å, 1 Rh at 2.03 Å
O ×2 at 0.0108 0.7185 0.8546; neighbours 1 C at 1.26 Å, 1 Rh at 2.03 Å
O ×2 at 0.1431 0.1349 0.8089; neighbours 1 C at 1.26 Å, 1 Rh at 2.04 Å
O ×2 at 0.7655 0.1625 0.9240; neighbours 1 C at 1.26 Å, 1 Rh at 2.03 Å
O ×2 at 0.6544 0.8178 0.6635; neighbours 1 C at 1.25 Å, 1 Rh at 2.26 Å
Volume 199.7 Å³ per formula unit, formation energy -1148 kJ/mol

### RhH22C3N6O8
Space group Pnnm (No. 58), 160 atoms in the conventional cell
Cell: a = 9.680 Å, b = 10.236 Å, c = 13.079 Å
H ×8 at 0.7269 0.8510 0.2784; neighbours 1 O at 0.98 Å
H ×8 at 0.5617 0.2644 0.5626; neighbours 1 N at 1.02 Å
H ×8 at 0.9789 0.8568 0.6645; neighbours 1 N at 1.02 Å
H ×8 at 0.6520 0.4866 0.3346; neighbours 1 N at 1.02 Å
H ×8 at 0.4199 0.2809 0.9177; neighbours 1 N at 1.02 Å
H ×8 at 0.1745 0.2477 0.7763; neighbours 1 O at 0.98 Å
H ×8 at 0.7518 0.4394 0.9374; neighbours 1 N at 1.02 Å
H ×8 at 0.6440 0.5999 0.8491; neighbours 1 N at 1.02 Å
H ×8 at 0.1078 0.8577 0.8534; neighbours 1 N at 1.02 Å
H ×8 at 0.2339 0.9243 0.0804; neighbours 1 N at 1.02 Å
H ×4 at 0.8191 0.8162 0.5000; neighbours 1 N at 1.02 Å
H ×4 at 0.8054 0.8272 0.0000; neighbours 1 N at 1.02 Å
Rh ×2 at 0.0000 0.0000 0.5000; neighbours 6 N at 2.07 Å
Rh ×2 at 0.0000 0.0000 0.0000; neighbours 6 N at 2.06 Å
C ×8 at 0.4727 0.9283 0.6712; neighbours 2 O at 1.25 Å, 1 C at 1.56 Å
C ×4 at 0.9975 0.4239 0.5000; neighbours 2 O at 1.25 Å, 1 C at 1.56 Å
N ×8 at 0.8613 0.0582 0.1116; neighbours 3 H at 1.02 Å, 1 Rh at 2.07 Å
N ×4 at 0.6944 0.4154 0.0000; neighbours 3 H at 1.02 Å, 1 Rh at 2.07 Å
N ×4 at 0.0897 0.1826 0.0000; neighbours 3 H at 1.02 Å, 1 Rh at 2.06 Å
N ×8 at 0.4424 0.3701 0.8868; neighbours 3 H at 1.02 Å, 1 Rh at 2.07 Å
O ×8 at 0.6795 0.3409 0.7512; neighbours 2 H at 0.98 Å
O ×8 at 0.4391 0.1615 0.6665; neighbours 1 C at 1.26 Å
O ×8 at 0.3444 0.9126 0.6733; neighbours 1 C at 1.25 Å
O ×4 at 0.8802 0.3720 0.5000; neighbours 1 C at 1.25 Å
O ×4 at 0.8895 0.6362 0.5000; neighbours 1 C at 1.25 Å
Volume 324.0 Å³ per formula unit, formation energy -2830 kJ/mol

### Ru3H4C9N2O9
Space group P-1 (No. 2), 108 atoms in the conventional cell
Cell: a = 9.279 Å, b = 12.835 Å, c = 14.193 Å, α = 68.00 °, β = 86.27 °, γ = 81.69 °
H ×2 at 0.8862 0.8527 0.7503; neighbours 2 Ru at 1.79 Å
H ×2 at 0.9125 0.1152 0.6036; neighbours 1 N at 1.01 Å
H ×2 at 0.6863 0.2019 0.6387; neighbours 1 N at 1.02 Å
H ×2 at 0.8127 0.2072 0.7118; neighbours 1 N at 1.02 Å
H ×2 at 0.0915 0.6301 0.7322; neighbours 2 Ru at 1.79 Å
H ×2 at 0.1939 0.4029 0.9293; neighbours 1 N at 1.02 Å
H ×2 at 0.3545 0.3006 0.8523; neighbours 1 N at 1.02 Å
H ×2 at 0.1908 0.2640 0.8598; neighbours 1 N at 1.02 Å
Ru ×2 at 0.9545 0.9493 0.7953; neighbours 1 H at 1.79 Å, 3 C at 1.90–1.95 Å, 1 N at 2.10 Å
Ru ×2 at 0.7381 0.9417 0.6735; neighbours 1 H at 1.79 Å, 3 C at 1.91–1.93 Å, 1 N at 2.10 Å
Ru ×2 at 0.6684 0.0237 0.8260; neighbours 3 C at 1.87–1.93 Å, 2 N at 2.17–2.69 Å
Ru ×2 at 0.0043 0.5048 0.7666; neighbours 1 H at 1.79 Å, 3 C at 1.89–1.94 Å, 1 N at 2.11 Å
Ru ×2 at 0.2786 0.5689 0.7502; neighbours 1 H at 1.79 Å, 3 C at 1.90–1.96 Å, 1 N at 2.10 Å
Ru ×2 at 0.2241 0.4190 0.6646; neighbours 3 C at 1.88–1.92 Å, 2 N at 2.16–2.70 Å
C ×2 at 0.1446 0.9233 0.7343; neighbours 1 O at 1.14 Å, 1 Ru at 1.95 Å
C ×2 at 0.9811 0.8194 0.9167; neighbours 1 O at 1.15 Å, 1 Ru at 1.90 Å
C ×2 at 0.0142 0.0421 0.8591; neighbours 1 O at 1.15 Å, 1 Ru at 1.90 Å
C ×2 at 0.8376 0.9146 0.5594; neighbours 1 O at 1.14 Å, 1 Ru at 1.93 Å
C ×2 at 0.6455 0.8077 0.7235; neighbours 1 O at 1.14 Å, 1 Ru at 1.91 Å
C ×2 at 0.5638 0.0300 0.6072; neighbours 1 O at 1.14 Å, 1 Ru at 1.91 Å
C ×2 at 0.4651 0.0755 0.8033; neighbours 1 O at 1.15 Å, 1 Ru at 1.91 Å
C ×2 at 0.6397 0.8783 0.9158; neighbours 1 O at 1.15 Å, 1 Ru at 1.87 Å
C ×2 at 0.6968 0.0826 0.9295; neighbours 1 O at 1.14 Å, 1 Ru at 1.93 Å
C ×2 at 0.8910 0.5482 0.8688; neighbours 1 O at 1.14 Å, 1 Ru at 1.94 Å
C ×2 at 0.8805 0.5936 0.6549; neighbours 1 O at 1.14 Å, 1 Ru at 1.91 Å
C ×2 at 0.9133 0.3758 0.7856; neighbours 1 O at 1.15 Å, 1 Ru at 1.89 Å
C ×2 at 0.2951 0.6419 0.8472; neighbours 1 O at 1.14 Å, 1 Ru at 1.96 Å
C ×2 at 0.3016 0.6939 0.6279; neighbours 1 O at 1.15 Å, 1 Ru at 1.90 Å
C ×2 at 0.4776 0.5088 0.7496; neighbours 1 O at 1.15 Å, 1 Ru at 1.90 Å
C ×2 at 0.4139 0.3785 0.6183; neighbours 1 O at 1.15 Å, 1 Ru at 1.91 Å
C ×2 at 0.1777 0.5335 0.5377; neighbours 1 O at 1.15 Å, 1 Ru at 1.88 Å
C ×2 at 0.1346 0.3019 0.6461; neighbours 1 O at 1.14 Å, 1 Ru at 1.92 Å
N ×2 at 0.8531 0.0740 0.6656; neighbours 1 H at 1.01 Å, 1 N at 1.44 Å, 3 Ru at 2.10–2.69 Å
N ×2 at 0.7554 0.1540 0.6962; neighbours 2 H at 1.02 Å, 1 N at 1.44 Å, 1 Ru at 2.17 Å
N ×2 at 0.1930 0.4249 0.8528; neighbours 1 H at 1.02 Å, 1 N at 1.44 Å, 3 Ru at 2.10–2.70 Å
N ×2 at 0.2512 0.3289 0.8262; neighbours 2 H at 1.02 Å, 1 N at 1.44 Å, 1 Ru at 2.16 Å
O ×2 at 0.2590 0.9089 0.7031; neighbours 1 C at 1.14 Å
O ×2 at 0.9915 0.7391 0.9889; neighbours 1 C at 1.15 Å
O ×2 at 0.0529 0.0952 0.8995; neighbours 1 C at 1.15 Å
O ×2 at 0.8991 0.9020 0.4912; neighbours 1 C at 1.14 Å
O ×2 at 0.5929 0.7260 0.7549; neighbours 1 C at 1.14 Å
O ×2 at 0.4586 0.0814 0.5681; neighbours 1 C at 1.14 Å
O ×2 at 0.3417 0.1030 0.7946; neighbours 1 C at 1.15 Å
O ×2 at 0.6233 0.7881 0.9705; neighbours 1 C at 1.15 Å
O ×2 at 0.7113 0.1128 0.9943; neighbours 1 C at 1.14 Å
O ×2 at 0.8189 0.5673 0.9305; neighbours 1 C at 1.14 Å
O ×2 at 0.8074 0.6472 0.5874; neighbours 1 C at 1.14 Å
O ×2 at 0.8547 0.2992 0.7966; neighbours 1 C at 1.15 Å
O ×2 at 0.3114 0.6817 0.9046; neighbours 1 C at 1.14 Å
O ×2 at 0.3077 0.7686 0.5521; neighbours 1 C at 1.15 Å
O ×2 at 0.5982 0.4743 0.7474; neighbours 1 C at 1.15 Å
O ×2 at 0.5250 0.3560 0.5851; neighbours 1 C at 1.15 Å
O ×2 at 0.1533 0.6037 0.4595; neighbours 1 C at 1.15 Å
O ×2 at 0.0847 0.2292 0.6379; neighbours 1 C at 1.14 Å
Volume 387.6 Å³ per formula unit, formation energy -1462 kJ/mol

### RuH20C6NO14
Space group Cmcm (No. 63), 168 atoms in the conventional cell
Cell: a = 7.473 Å, b = 9.126 Å, c = 23.183 Å
H ×8 at 0.0000 0.7896 0.0077; neighbours 1 O at 0.99 Å
H ×8 at 0.0000 0.7399 0.9370; neighbours 1 O at 1.00 Å
H ×16 at 0.8951 0.1950 0.1439; neighbours 1 O at 0.98 Å
H ×16 at 0.1047 0.9520 0.0672; neighbours 1 O at 0.97 Å
H ×8 at 0.0000 0.6977 0.2143; neighbours 1 N at 1.03 Å
H ×8 at 0.7204 0.7809 0.2500; neighbours 1 C at 1.08 Å
H ×16 at 0.8326 0.9219 0.2115; neighbours 1 C at 1.09 Å
Ru ×4 at 0.0000 0.5000 0.0000; neighbours 6 O at 1.98–2.05 Å
C ×8 at 0.8349 0.8540 0.2500; neighbours 3 H at 1.08 Å, 1 N at 1.48 Å
C ×16 at 0.3972 0.0792 0.1132; neighbours 2 O at 1.23–1.28 Å, 1 C at 1.54 Å
N ×4 at 0.0000 0.7647 0.2500; neighbours 2 H at 1.03 Å, 2 C at 1.48 Å
O ×16 at 0.3234 0.0425 0.0653; neighbours 1 C at 1.28 Å, 1 Ru at 2.05 Å
O ×8 at 0.0000 0.7104 0.9783; neighbours 2 H at 0.99 Å, 1 Ru at 1.98 Å
O ×16 at 0.3169 0.1139 0.1574; neighbours 1 C at 1.23 Å
O ×8 at 0.0000 0.2502 0.1315; neighbours 2 H at 0.98 Å
O ×8 at 0.0000 0.8890 0.0649; neighbours 2 H at 0.97 Å
Volume 395.2 Å³ per formula unit, formation energy -3693 kJ/mol

### Ru6HC16NO16
Space group P2_1/c (No. 14), 160 atoms in the conventional cell
Cell: a = 14.936 Å, b = 10.127 Å, c = 20.335 Å, β = 128.95 °
H ×4 at 0.3657 0.7277 0.1513; neighbours 2 Ru at 1.79 Å
Ru ×4 at 0.2132 0.6999 0.0779; neighbours 1 H at 1.79 Å, 4 C at 1.92–2.05 Å, 4 Ru at 2.85–3.03 Å
Ru ×4 at 0.2933 0.5254 0.0090; neighbours 4 C at 1.89–2.03 Å, 3 Ru at 2.91–2.94 Å
Ru ×4 at 0.4132 0.7715 0.0922; neighbours 1 H at 1.79 Å, 4 C at 1.92–2.10 Å, 3 Ru at 2.87–2.91 Å
Ru ×4 at 0.0769 0.6680 0.8888; neighbours 4 C at 1.89–2.06 Å, 3 Ru at 2.92–3.03 Å
Ru ×4 at 0.1994 0.9108 0.9792; neighbours 4 C at 1.91–2.04 Å, 3 Ru at 2.85–2.92 Å
Ru ×4 at 0.2736 0.7264 0.9070; neighbours 1 N at 1.77 Å, 3 C at 2.06–2.08 Å
C ×4 at 0.2429 0.7159 0.9925; neighbours 6 Ru at 2.02–2.10 Å
C ×4 at 0.2277 0.8100 0.1625; neighbours 1 O at 1.13 Å, 1 Ru at 1.95 Å
C ×4 at 0.0501 0.6843 0.0160; neighbours 1 O at 1.15 Å, 1 Ru at 1.92 Å
C ×4 at 0.2429 0.5298 0.1319; neighbours 1 O at 1.14 Å, 1 Ru at 1.94 Å
C ×4 at 0.2044 0.3717 0.9548; neighbours 1 O at 1.14 Å, 1 Ru at 1.89 Å
C ×4 at 0.4180 0.4147 0.0922; neighbours 1 O at 1.14 Å, 1 Ru at 1.90 Å
C ×4 at 0.3384 0.5353 0.9333; neighbours 1 O at 1.17 Å, 2 Ru at 2.03–2.08 Å
C ×4 at 0.4702 0.9261 0.1625; neighbours 1 O at 1.14 Å, 1 Ru at 1.92 Å
C ×4 at 0.4876 0.8205 0.0452; neighbours 1 O at 1.14 Å, 1 Ru at 1.93 Å
C ×4 at 0.5456 0.6652 0.1777; neighbours 1 O at 1.13 Å, 1 Ru at 1.94 Å
C ×4 at 0.9386 0.7602 0.8056; neighbours 1 O at 1.14 Å, 1 Ru at 1.90 Å
C ×4 at 0.9858 0.5131 0.8471; neighbours 1 O at 1.14 Å, 1 Ru at 1.89 Å
C ×4 at 0.1132 0.6564 0.8082; neighbours 1 O at 1.17 Å, 2 Ru at 2.03–2.06 Å
C ×4 at 0.0465 0.9575 0.9337; neighbours 1 O at 1.14 Å, 1 Ru at 1.91 Å
C ×4 at 0.2527 0.0592 0.0540; neighbours 1 O at 1.14 Å, 1 Ru at 1.92 Å
C ×4 at 0.2030 0.0053 0.8986; neighbours 1 O at 1.14 Å, 1 Ru at 1.93 Å
N ×4 at 0.3135 0.8028 0.8504; neighbours 1 O at 1.16 Å, 1 Ru at 1.77 Å
O ×4 at 0.2434 0.8745 0.2144; neighbours 1 C at 1.13 Å
O ×4 at 0.9571 0.6784 0.9916; neighbours 1 C at 1.15 Å
O ×4 at 0.2549 0.4346 0.1667; neighbours 1 C at 1.14 Å
O ×4 at 0.1517 0.2784 0.9204; neighbours 1 C at 1.14 Å
O ×4 at 0.4911 0.3458 0.1416; neighbours 1 C at 1.14 Å
O ×4 at 0.3807 0.4706 0.9118; neighbours 1 C at 1.17 Å
O ×4 at 0.5039 0.0142 0.2070; neighbours 1 C at 1.14 Å
O ×4 at 0.5450 0.8549 0.0295; neighbours 1 C at 1.14 Å
O ×4 at 0.6262 0.6109 0.2311; neighbours 1 C at 1.13 Å
O ×4 at 0.8564 0.8146 0.7531; neighbours 1 C at 1.14 Å
O ×4 at 0.9288 0.4210 0.8202; neighbours 1 C at 1.14 Å
O ×4 at 0.0670 0.6255 0.7382; neighbours 1 C at 1.17 Å
O ×4 at 0.9584 0.9891 0.9122; neighbours 1 C at 1.14 Å
O ×4 at 0.2792 0.1506 0.0953; neighbours 1 C at 1.14 Å
O ×4 at 0.2016 0.0660 0.8507; neighbours 1 C at 1.14 Å
O ×4 at 0.3411 0.8724 0.8206; neighbours 1 N at 1.16 Å
Volume 598.0 Å³ per formula unit, formation energy -2221 kJ/mol

### CH6N2OS
Space group P2_1/c (No. 14), 44 atoms in the conventional cell
Cell: a = 5.953 Å, b = 9.025 Å, c = 7.901 Å, β = 98.88 °
H ×4 at 0.4807 0.7268 0.4105; neighbours 1 O at 0.97 Å
H ×4 at 0.5624 0.8837 0.3650; neighbours 1 O at 0.97 Å
H ×4 at 0.7096 0.8706 0.6782; neighbours 1 N at 1.02 Å
H ×4 at 0.8207 0.9629 0.8687; neighbours 1 N at 1.01 Å
H ×4 at 0.9442 0.7847 0.5012; neighbours 1 N at 1.01 Å
H ×4 at 0.2316 0.8365 0.5329; neighbours 1 N at 1.01 Å
C ×4 at 0.0511 0.9050 0.7161; neighbours 2 N at 1.33 Å, 1 S at 1.72 Å
S ×4 at 0.2779 0.9884 0.8414; neighbours 1 C at 1.72 Å
N ×4 at 0.8452 0.9077 0.7614; neighbours 2 H at 1.01 Å, 1 C at 1.33 Å
N ×4 at 0.0780 0.8345 0.5734; neighbours 2 H at 1.01 Å, 1 C at 1.33 Å
O ×4 at 0.5243 0.8237 0.4591; neighbours 2 H at 0.97 Å
Volume 104.8 Å³ per formula unit, formation energy -472 kJ/mol